Crystal structures of CaAg3 (computed, ±3 kJ/mol)

1) I4/mmm, 80.0 Å³ per formula unit, relative energy 0.0 kJ/mol; a = 4.411 Å, c = 8.226 Å
   Ca (0.500, 0.500, 0.500): 12 Ag at 3.02–3.12 Å
   Ag (0.500, 0.000, 0.750): 4 Ca at 3.02 Å, 8 Ag at 3.02–3.12 Å
   Ag (0.500, 0.500, 0.000): 8 Ag at 3.02 Å, 4 Ca at 3.12 Å
2) Fm-3m, 80.7 Å³ per formula unit, relative energy 2.0 kJ/mol; a = 6.860 Å
   Ca (0.500, 0.500, 0.500): 14 Ag at 2.97–3.43 Å
   Ag (0.250, 0.750, 0.250): 10 Ag at 2.97–3.43 Å, 4 Ca at 2.97 Å
   Ag (0.000, 0.000, 0.000): 8 Ag at 2.97 Å, 6 Ca at 3.43 Å